Z3Co4Sn13, Z = La, Ce, Pr, Nd and Sm, space group Pm-3n (No. 223) (calculated, ±0.05 eV per atom)

La3Co4Sn13: a 9.579 Å; Z–Sn distance 3.33 Å; formation energy -9.32 eV per formula unit. Ce3Co4Sn13: a 9.516 Å; Z–Sn distance 3.31 Å; formation energy -9.35 eV per formula unit. Pr3Co4Sn13: a 9.512 Å; Z–Sn distance 3.30 Å; formation energy -9.32 eV per formula unit. Nd3Co4Sn13: a 9.498 Å; Z–Sn distance 3.30 Å; formation energy -9.19 eV per formula unit. Sm3Co4Sn13: a 9.475 Å; Z–Sn distance 3.29 Å; formation energy -8.92 eV per formula unit.